## Crystal structures (computed, ±3 kJ/mol per atom)

### P6N7Cl9
Space group C2/c (No. 15), 176 atoms in the conventional cell
Cell: a = 19.543 Å, b = 6.258 Å, c = 29.448 Å, β = 99.26 °
P ×8; neighbours 2 N at 1.57 Å, 2 Cl at 1.99 Å
P ×8; neighbours 3 N at 1.56–1.72 Å, 1 Cl at 2.01 Å
P ×8; neighbours 3 N at 1.57–1.72 Å, 1 Cl at 2.01 Å
P ×8; neighbours 2 N at 1.57 Å, 2 Cl at 1.97–2.00 Å
P ×8; neighbours 2 N at 1.57 Å, 2 Cl at 1.98 Å
P ×8; neighbours 3 N at 1.56–1.72 Å, 1 Cl at 2.01 Å
N ×8; neighbours 2 P at 1.57 Å
N ×8; neighbours 2 P at 1.56 Å
N ×8; neighbours 2 P at 1.57 Å
N ×8; neighbours 2 P at 1.57 Å
N ×8; neighbours 2 P at 1.57 Å
N ×8; neighbours 3 P at 1.72 Å
N ×8; neighbours 2 P at 1.56 Å
Cl ×8; neighbours 1 P at 2.01 Å
Cl ×8; neighbours 1 P at 1.97 Å
Cl ×8; neighbours 1 P at 2.01 Å
Cl ×8; neighbours 1 P at 2.00 Å
Cl ×8; neighbours 1 P at 1.99 Å
Cl ×8; neighbours 1 P at 2.00 Å
Cl ×8; neighbours 1 P at 1.99 Å
Cl ×8; neighbours 1 P at 2.01 Å
Cl ×8; neighbours 1 P at 1.98 Å
Volume 444.3 Å³ per formula unit, formation energy -1292 kJ/mol

### CaNiO2
Space group P2_1/m (No. 11), 16 atoms in the conventional cell
Cell: a = 8.041 Å, b = 2.991 Å, c = 8.427 Å, β = 103.86 °
Ca ×2; neighbours 6 O at 2.24–2.48 Å
Ca ×2; neighbours 5 O at 2.17–2.40 Å
Ni ×2; neighbours 4 O at 1.89–1.99 Å
Ni ×2; neighbours 6 O at 2.02–2.27 Å
O ×2; neighbours 3 Ni at 1.89–2.02 Å, 1 Ca at 2.24 Å
O ×2; neighbours 3 Ni at 2.03–2.07 Å, 2 Ca at 2.17 Å
O ×2; neighbours 2 Ni at 1.99 Å, 4 Ca at 2.40–2.48 Å
O ×2; neighbours 2 Ni at 2.27 Å, 4 Ca at 2.28–2.46 Å
Volume 49.2 Å³ per formula unit, formation energy -778 kJ/mol

### MgNb2P2S2
Space group Cm (No. 8), 14 atoms in the conventional cell
Cell: a = 12.252 Å, b = 3.343 Å, c = 6.495 Å, β = 98.02 °
Mg ×2; neighbours 3 S at 2.49 Å, 2 P at 2.55–2.63 Å
Nb ×2; neighbours 4 P at 2.53–2.64 Å, 3 S at 2.54–2.57 Å, 1 Nb at 2.86 Å
Nb ×2; neighbours 4 P at 2.54–2.61 Å, 3 S at 2.54–2.57 Å, 1 Nb at 2.86 Å
P ×2; neighbours 4 Nb at 2.54–2.64 Å, 1 Mg at 2.63 Å
P ×2; neighbours 4 Nb at 2.53–2.61 Å, 1 Mg at 2.55 Å
S ×2; neighbours 1 Mg at 2.49 Å, 3 Nb at 2.54 Å
S ×2; neighbours 2 Mg at 2.49 Å, 3 Nb at 2.57 Å
Volume 131.7 Å³ per formula unit, formation energy -590 kJ/mol